Crystal structures (calculated, ±5 kJ/mol per atom)

PdTe2Br6
Space group P2_1/c (No. 14), 72 atoms in the conventional cell
Cell: a = 15.534 Å, b = 8.840 Å, c = 18.180 Å, β = 114.73 °
Te ×4 at 0.0228 0.3380 0.1538
Te ×4 at 0.8315 0.2864 0.9539
Te ×4 at 0.6390 0.8532 0.1586
Te ×4 at 0.6163 0.7779 0.9521
Pd ×4 at 0.0083 0.1707 0.5104
Pd ×4 at 0.5057 0.8313 0.0192
Br ×4 at 0.3664 0.4967 0.0100
Br ×4 at 0.2121 0.3302 0.3632
Br ×4 at 0.4198 0.8851 0.1059
Br ×4 at 0.8570 0.1959 0.6419
Br ×4 at 0.8174 0.8705 0.4059
Br ×4 at 0.6463 0.5810 0.1999
Br ×4 at 0.3587 0.8235 0.8943
Br ×4 at 0.7676 0.2605 0.8042
Br ×4 at 0.9390 0.5616 0.3151
Br ×4 at 0.9785 0.6679 0.1203
Br ×4 at 0.4820 0.2232 0.6930
Br ×4 at 0.8464 0.0069 0.9778
Volume 283.5 Å³ per formula unit, formation energy -323 kJ/mol

US
Space group Fm-3m (No. 225), 8 atoms in the conventional cell
Cell: a = 5.502 Å
U ×4 at 0.0000 0.5000 0.0000
S ×4 at 0.0000 0.0000 0.0000
Volume 41.6 Å³ per formula unit, formation energy -343 kJ/mol

Na2LiAuCl6
Space group Fm-3m (No. 225), 40 atoms in the conventional cell
Cell: a = 9.782 Å
Na ×8 at 0.7500 0.2500 0.7500
Li ×4 at 0.0000 0.5000 0.5000
Au ×4 at 0.0000 0.5000 0.0000
Cl ×24 at 0.7497 0.0000 0.0000
Volume 234.0 Å³ per formula unit, formation energy -1106 kJ/mol

H3BNF3
Space group Pbca (No. 61), 64 atoms in the conventional cell
Cell: a = 7.850 Å, b = 9.155 Å, c = 7.918 Å
B ×8 at 0.8950 0.1701 0.6596
H ×8 at 0.7952 0.9839 0.5230
H ×8 at 0.7528 0.1392 0.4291
H ×8 at 0.6428 0.0892 0.5957
N ×8 at 0.7619 0.0899 0.5442
F ×8 at 0.0493 0.1745 0.5736
F ×8 at 0.8359 0.3098 0.6933
F ×8 at 0.9134 0.0912 0.8085
Volume 71.1 Å³ per formula unit, formation energy -1433 kJ/mol

Pb2ZrSnO6
Space group Fm-3m (No. 225), 40 atoms in the conventional cell
Cell: a = 8.176 Å
Zr ×4 at 0.0000 0.5000 0.5000
Sn ×4 at 0.0000 0.0000 0.5000
Pb ×8 at 0.2500 0.7500 0.7500
O ×24 at 0.7522 0.0000 0.5000
Volume 136.6 Å³ per formula unit, formation energy -2043 kJ/mol

EuAl
Space group Pmmn (No. 59), 20 atoms in the conventional cell, origin choice 2
Cell: a = 5.771 Å, b = 9.585 Å, c = 10.032 Å
Eu ×4 at 0.2500 0.5678 0.4154
Eu ×4 at 0.2500 0.4482 0.8106
Eu ×2 at 0.2500 0.7500 0.0069
Al ×4 at 0.4900 0.7500 0.6846
Al ×4 at 0.2500 0.3921 0.1302
Al ×2 at 0.2500 0.2500 0.5423
Volume 55.5 Å³ per formula unit, formation energy -59 kJ/mol

SmCoGa5
Space group P4/mmm (No. 123), 7 atoms in the conventional cell
Cell: a = 4.210 Å, c = 6.816 Å
Sm ×1 at 0.5000 0.5000 0.0000
Ga ×1 at 0.0000 0.0000 0.0000
Ga ×4 at 0.5000 0.0000 0.3117
Co ×1 at 0.5000 0.5000 0.5000
Volume 120.8 Å³ per formula unit, formation energy -359 kJ/mol

Dy4Ni11In20
Space group C2/m (No. 12), 70 atoms in the conventional cell
Cell: a = 22.230 Å, b = 4.288 Å, c = 16.396 Å, β = 124.63 °
Dy ×4 at 0.7286 0.5000 0.8254
Dy ×4 at 0.3812 0.5000 0.6683
In ×4 at 0.6115 0.0000 0.6903
In ×4 at 0.7981 0.0000 0.9973
In ×4 at 0.3851 0.5000 0.4490
In ×4 at 0.4591 0.0000 0.6221
In ×4 at 0.4363 0.5000 0.2098
In ×4 at 0.7031 0.0000 0.5024
In ×4 at 0.8721 0.5000 0.8045
In ×4 at 0.4901 0.5000 0.9051
In ×4 at 0.6019 0.0000 0.9915
In ×4 at 0.7534 0.0000 0.7090
Ni ×4 at 0.8644 0.0000 0.8982
Ni ×4 at 0.2468 0.5000 0.3829
Ni ×4 at 0.4934 0.0000 0.8054
Ni ×4 at 0.6528 0.0000 0.8788
Ni ×2 at 0.5000 0.0000 0.5000
Ni ×4 at 0.4771 0.5000 0.3990
Volume 643.0 Å³ per formula unit, formation energy -1375 kJ/mol


Crystal structure (±0.03 eV/atom)

K5Na3Ta4Nb4O20
Space group P1 (No. 1), 144 atoms in the conventional cell
Cell: a = 11.232 Å, b = 11.315 Å, c = 17.512 Å, α = 108.53 °, β = 108.66 °, γ = 90.07 °
K: neighbours 9 to 10 O at 2.46–3.33 Å
Na: neighbours 7 to 10 O at 2.23–3.04 Å
Ta: neighbours 6 O at 1.87–2.34 Å
Nb: neighbours 4 to 5 O at 1.82–2.40 Å, 0 to 1 Nb at 2.54 Å
O: neighbours 0 to 2 Ta at 1.87–2.34 Å, 0 to 4 Na at 2.23–3.04 Å, 0 to 4 K at 2.46–3.33 Å, 0 to 3 Nb at 1.82–2.40 Å
Volume 496.5 Å³ per formula unit, formation energy -2.462 eV/atom